Crystal structures (computed, from a machine-learned potential, ±5 kJ/mol per atom)

### SrAgBi
Space group P6_3/mmc (No. 194), 6 atoms in the conventional cell
Cell: a = 4.851 Å, c = 8.525 Å
Sr ×2 at 0.0000 0.0000 0.0000
Ag ×2 at 0.3333 0.6667 0.2500
Bi ×2 at 0.3333 0.6667 0.7500
Volume 86.9 Å³ per formula unit, formation energy -207 kJ/mol
Same arrangement of atoms: EuAuSb, GdCuSi, LaCuPb, SmCuSi

### AgBiTe2
Space group P-3m1 (No. 164), 12 atoms in the conventional cell
Cell: a = 4.300 Å, c = 21.263 Å
Ag ×2 at 0.6667 0.3333 0.3596
Ag ×1 at 0.0000 0.0000 0.5000
Bi ×2 at 0.3333 0.6667 0.1919
Bi ×1 at 0.0000 0.0000 0.0000
Te ×2 at 0.6667 0.3333 0.0921
Te ×2 at 0.6667 0.3333 0.5744
Te ×2 at 0.0000 0.0000 0.2798
Volume 113.5 Å³ per formula unit, formation energy -27 kJ/mol

### AgBiTe2
Space group P4mm (No. 99), 4 atoms in the conventional cell
Cell: a = 4.299 Å, c = 6.474 Å
Ag ×1 at 0.5000 0.5000 0.9783
Bi ×1 at 0.0000 0.0000 0.4616
Te ×1 at 0.5000 0.5000 0.5377
Te ×1 at 0.0000 0.0000 0.0224
Volume 119.7 Å³ per formula unit, formation energy -26 kJ/mol

### AgBr
Space group Pm-3m (No. 221), 2 atoms in the conventional cell
Cell: a = 3.520 Å
Ag ×1 at 0.0000 0.0000 0.0000
Br ×1 at 0.5000 0.5000 0.5000
Volume 43.6 Å³ per formula unit, formation energy -58 kJ/mol
Same arrangement of atoms: FeSe, HoN, NaCl, SbTe

### Ag2Br3
Space group P-1 (No. 2), 10 atoms in the conventional cell
Cell: a = 6.747 Å, b = 6.948 Å, c = 7.261 Å, α = 67.93 °, β = 62.34 °, γ = 61.60 °
Ag ×2 at 0.3441 0.3425 0.9793
Ag ×2 at 0.1672 0.1581 0.5191
Br ×2 at 0.7576 0.0960 0.7253
Br ×2 at 0.0773 0.3990 0.7760
Br ×2 at 0.4488 0.7488 0.7482
Volume 130.0 Å³ per formula unit, formation energy -138 kJ/mol

### Rb2AgCeBr6
Space group Fm-3m (No. 225), 40 atoms in the conventional cell
Cell: a = 11.285 Å
Rb ×8 at 0.2500 0.2500 0.2500
Ce ×4 at 0.5000 0.0000 0.5000
Ag ×4 at 0.5000 0.0000 0.0000
Br ×24 at 0.2470 0.0000 0.5000
Volume 359.3 Å³ per formula unit, formation energy -1696 kJ/mol
Same arrangement of atoms: Rb2TmAuCl6, Cs2TlScI6, Rb2CuYBr6, Sr2LaSbO6

### Ag10Te4BrCl
Space group P2_1/c (No. 14), 64 atoms in the conventional cell
Cell: a = 13.707 Å, b = 7.588 Å, c = 19.450 Å, β = 134.60 °
Ag ×4 at 0.3571 0.7042 0.1503
Ag ×4 at 0.5634 0.7295 0.3565
Ag ×4 at 0.2442 0.9903 0.3585
Ag ×4 at 0.0283 0.9902 0.1409
Ag ×4 at 0.1315 0.6403 0.2502
Ag ×4 at 0.9867 0.6230 0.9040
Ag ×4 at 0.3262 0.3744 0.3991
Ag ×4 at 0.3178 0.9400 0.2477
Ag ×4 at 0.4900 0.8803 0.5718
Ag ×4 at 0.8508 0.8690 0.9297
Te ×4 at 0.9386 0.7625 0.2491
Te ×4 at 0.4205 0.7209 0.4105
Te ×4 at 0.1027 0.7147 0.0914
Te ×4 at 0.6240 0.7948 0.2502
Br ×4 at 0.7439 0.4764 0.4975
Cl ×4 at 0.7511 0.9818 0.4996
Volume 360.1 Å³ per formula unit, formation energy -353 kJ/mol

### CsAgBr3
Space group Pm-3m (No. 221), 5 atoms in the conventional cell
Cell: a = 5.324 Å
Cs ×1 at 0.5000 0.5000 0.5000
Ag ×1 at 0.0000 0.0000 0.0000
Br ×3 at 0.5000 0.0000 0.0000
Volume 150.9 Å³ per formula unit, formation energy -498 kJ/mol
Same arrangement of atoms: KAlH3, TlUO3, CsYbBr3, BaScO3